# Crystal structures (calculated, ±6 kJ/mol per atom)

OsH12N5Cl3O
Space group I4mm (No. 107), 44 atoms in the conventional cell
Cell: a = 7.358 Å, c = 8.313 Å
H ×8 at 0.7696 0.7696 0.1004; neighbours 1 N at 1.02 Å
H ×16 at 0.8205 0.6615 0.4287; neighbours 1 N at 1.02 Å
Os ×2 at 0.5000 0.5000 0.4699; neighbours 5 N at 1.74–2.11 Å, 1 Cl at 2.33 Å
N ×2 at 0.0000 0.0000 0.7606; neighbours 1 O at 1.16 Å, 1 Os at 1.74 Å
N ×8 at 0.7028 0.7028 0.4832; neighbours 3 H at 1.02 Å, 1 Os at 2.11 Å
Cl ×4 at 0.5000 0.0000 0.7445
Cl ×2 at 0.5000 0.5000 0.7507; neighbours 1 Os at 2.33 Å
O ×2 at 0.0000 0.0000 0.6209; neighbours 1 N at 1.16 Å
Volume 225.0 Å³ per formula unit, formation energy -1074 kJ/mol

Na2Fe2O5
Space group Ima2 (No. 46), 36 atoms in the conventional cell
Cell: a = 14.406 Å, b = 5.359 Å, c = 5.262 Å
Na ×8 at 0.8930 0.9770 0.5000; neighbours 8 O at 2.30–2.82 Å
Fe ×4 at 0.0000 0.0000 0.0060; neighbours 6 O at 1.86–2.06 Å
Fe ×4 at 0.7500 0.0739 0.9634; neighbours 4 O at 1.73–1.82 Å
O ×8 at 0.5097 0.2522 0.2598; neighbours 2 Fe at 1.86–1.91 Å, 4 Na at 2.40–2.48 Å
O ×4 at 0.7500 0.1239 0.6210; neighbours 2 Fe at 1.82 Å, 2 Na at 2.30 Å
O ×8 at 0.8586 0.9524 0.0269; neighbours 2 Fe at 1.73–2.06 Å, 3 Na at 2.36–2.82 Å
Volume 101.6 Å³ per formula unit, formation energy -1295 kJ/mol

Cs2PtCl6
Space group Fm-3m (No. 225), 36 atoms in the conventional cell
Cell: a = 10.080 Å
Cs ×8 at 0.2500 0.7500 0.7500; neighbours 12 Cl at 3.57 Å
Pt ×4 at 0.0000 0.0000 0.0000; neighbours 6 Cl at 2.33 Å
Cl ×24 at 0.5000 0.2693 0.0000; neighbours 1 Pt at 2.33 Å, 4 Cs at 3.57 Å
Volume 256.1 Å³ per formula unit, formation energy -1304 kJ/mol
Same arrangement of atoms: Rb2PtCl6, Cs2TcCl6, Cs2HfCl6, Cs2PdF6

Ca2Al4Si8O33
Space group P1 (No. 1), 47 atoms in the conventional cell
Cell: a = 7.399 Å, b = 9.859 Å, c = 9.881 Å, α = 84.86 °, β = 75.28 °, γ = 75.03 °
Ca ×1 at 0.7300 0.2499 0.2537; neighbours 6 O at 2.28–2.92 Å
Ca ×1 at 0.2914 0.7511 0.7517; neighbours 6 O at 2.29–2.64 Å
Al ×1 at 0.7375 0.5593 0.1755; neighbours 4 O at 1.71–1.79 Å
Al ×1 at 0.7365 0.1748 0.5643; neighbours 4 O at 1.71–1.79 Å
Al ×1 at 0.2812 0.4405 0.8302; neighbours 4 O at 1.71–1.79 Å
Al ×1 at 0.2795 0.8253 0.4415; neighbours 4 O at 1.71–1.79 Å
Si ×1 at 0.1546 0.3762 0.1489; neighbours 4 O at 1.59–1.63 Å
Si ×1 at 0.1540 0.1477 0.3814; neighbours 4 O at 1.59–1.63 Å
Si ×1 at 0.8652 0.6242 0.8560; neighbours 4 O at 1.59–1.63 Å
Si ×1 at 0.8640 0.8514 0.6247; neighbours 4 O at 1.59–1.63 Å
Si ×1 at 0.3213 0.5398 0.3082; neighbours 4 O at 1.58–1.64 Å
Si ×1 at 0.3212 0.3105 0.5422; neighbours 4 O at 1.58–1.64 Å
Si ×1 at 0.6967 0.4587 0.6955; neighbours 4 O at 1.59–1.64 Å
Si ×1 at 0.6959 0.6874 0.4626; neighbours 4 O at 1.58–1.64 Å
O ×1 at 0.2295 0.2359 0.2397; neighbours 2 Si at 1.63 Å
O ×1 at 0.7901 0.7685 0.7705; neighbours 2 Si at 1.63 Å
O ×1 at 0.9233 0.4010 0.1670; neighbours 1 Si at 1.63 Å, 1 Al at 1.79 Å, 1 Ca at 2.29 Å
O ×1 at 0.9225 0.1675 0.4071; neighbours 1 Si at 1.63 Å, 1 Al at 1.79 Å, 1 Ca at 2.29 Å
O ×1 at 0.0958 0.5994 0.8401; neighbours 1 Si at 1.63 Å, 1 Al at 1.79 Å, 1 Ca at 2.31 Å
O ×1 at 0.0946 0.8355 0.5996; neighbours 1 Si at 1.63 Å, 1 Al at 1.79 Å, 1 Ca at 2.31 Å
O ×1 at 0.5473 0.4720 0.2318; neighbours 1 Si at 1.64 Å, 1 Al at 1.78 Å, 1 Ca at 2.28 Å
O ×1 at 0.5478 0.2350 0.4765; neighbours 1 Si at 1.64 Å, 1 Al at 1.77 Å, 1 Ca at 2.28 Å
O ×1 at 0.4723 0.5264 0.7746; neighbours 1 Si at 1.64 Å, 1 Al at 1.78 Å, 1 Ca at 2.30 Å
O ×1 at 0.4709 0.7680 0.5280; neighbours 1 Si at 1.64 Å, 1 Al at 1.78 Å, 1 Ca at 2.29 Å
O ×1 at 0.1895 0.5109 0.2113; neighbours 2 Si at 1.62 Å
O ×1 at 0.1908 0.2119 0.5141; neighbours 2 Si at 1.62 Å
O ×1 at 0.8333 0.4932 0.7852; neighbours 2 Si at 1.62 Å
O ×1 at 0.8319 0.7784 0.4955; neighbours 2 Si at 1.62 Å
O ×1 at 0.2679 0.3544 0.9898; neighbours 1 Si at 1.59 Å, 1 Al at 1.71 Å
O ×1 at 0.2674 0.9878 0.3618; neighbours 1 Si at 1.59 Å, 1 Al at 1.71 Å
O ×1 at 0.7470 0.6407 0.0144; neighbours 1 Si at 1.59 Å, 1 Al at 1.71 Å
O ×1 at 0.7436 0.0101 0.6386; neighbours 1 Si at 1.59 Å, 1 Al at 1.71 Å
O ×1 at 0.2719 0.4594 0.4584; neighbours 2 Si at 1.62 Å
O ×1 at 0.7372 0.5350 0.5419; neighbours 2 Si at 1.62 Å
O ×1 at 0.7333 0.6715 0.2993; neighbours 1 Si at 1.58 Å, 1 Al at 1.71 Å
O ×1 at 0.7357 0.2936 0.6819; neighbours 1 Si at 1.59 Å, 1 Al at 1.72 Å
O ×1 at 0.2835 0.3318 0.7044; neighbours 1 Si at 1.58 Å, 1 Al at 1.71 Å
O ×1 at 0.2857 0.7031 0.3268; neighbours 1 Si at 1.58 Å, 1 Al at 1.71 Å
O ×1 at 0.9780 0.9967 0.9574; neighbours 2 O at 1.46 Å
O ×1 at 0.9775 0.1947 0.8865; neighbours 2 O at 1.47 Å
O ×1 at 0.0202 0.1148 0.0128; neighbours 2 O at 1.46 Å, 1 Ca at 2.92 Å
O ×1 at 0.8485 0.1025 0.8880; neighbours 2 O at 1.47 Å
O ×1 at 0.3600 0.0028 0.7228; neighbours 1 Ca at 2.64 Å
O ×1 at 0.3381 0.8734 0.0599; neighbours 1 O at 1.20 Å
O ×1 at 0.3127 0.7775 0.0056; neighbours 1 O at 1.20 Å, 1 Ca at 2.59 Å
O ×1 at 0.6881 0.0033 0.2262; neighbours 1 O at 1.20 Å, 1 Ca at 2.57 Å
O ×1 at 0.6347 0.9466 0.1462; neighbours 1 O at 1.20 Å
Volume 673.2 Å³ per formula unit, formation energy -11417 kJ/mol

CuH28C10N6Cl4
Space group C2/c (No. 15), 196 atoms in the conventional cell
Cell: a = 18.762 Å, b = 8.061 Å, c = 14.672 Å, β = 122.84 °
Cu ×4 at 0.0000 0.7775 0.2500; neighbours 4 Cl at 2.24–2.27 Å
H ×8 at 0.9358 0.1269 0.0735; neighbours 1 C at 1.09 Å
H ×8 at 0.2794 0.9176 0.8717; neighbours 1 C at 1.09 Å
H ×8 at 0.3951 0.4542 0.9851; neighbours 1 C at 1.09 Å
H ×8 at 0.1679 0.8724 0.7009; neighbours 1 C at 1.09 Å
H ×8 at 0.2368 0.7102 0.7111; neighbours 1 C at 1.09 Å
H ×8 at 0.0675 0.7773 0.7610; neighbours 1 C at 1.09 Å
H ×8 at 0.1950 0.4116 0.9088; neighbours 1 N at 1.01 Å
H ×8 at 0.0593 0.5635 0.7257; neighbours 1 C at 1.09 Å
H ×8 at 0.3516 0.8543 0.8341; neighbours 1 C at 1.09 Å
H ×8 at 0.3892 0.9024 0.9704; neighbours 1 C at 1.09 Å
H ×8 at 0.1257 0.6807 0.6339; neighbours 1 C at 1.09 Å
H ×8 at 0.4483 0.6154 0.9620; neighbours 1 C at 1.09 Å
H ×8 at 0.7944 0.9597 0.0206; neighbours 1 N at 1.01 Å
H ×8 at 0.1057 0.6225 0.8632; neighbours 1 C at 1.09 Å
C ×8 at 0.2516 0.6114 0.8876; neighbours 3 N at 1.33 Å
C ×8 at 0.1784 0.7386 0.7065; neighbours 3 H at 1.09 Å, 1 N at 1.46 Å
C ×8 at 0.0984 0.6565 0.7870; neighbours 3 H at 1.09 Å, 1 N at 1.45 Å
C ×8 at 0.4060 0.5871 0.9892; neighbours 3 H at 1.09 Å, 1 N at 1.46 Å
C ×8 at 0.3367 0.8480 0.8962; neighbours 3 H at 1.09 Å, 1 N at 1.46 Å
N ×8 at 0.1808 0.6713 0.8004; neighbours 3 C at 1.34–1.46 Å
N ×8 at 0.2461 0.4870 0.9439; neighbours 2 H at 1.01 Å, 1 C at 1.34 Å
N ×8 at 0.3270 0.6761 0.9187; neighbours 3 C at 1.33–1.46 Å
Cl ×8 at 0.8717 0.8796 0.2019; neighbours 1 Cu at 2.27 Å
Cl ×8 at 0.0413 0.6710 0.4123; neighbours 1 Cu at 2.24 Å
Volume 466.1 Å³ per formula unit, formation energy -1186 kJ/mol

MgPu
Space group Pmma (No. 51), 4 atoms in the conventional cell
Cell: a = 5.409 Å, b = 3.109 Å, c = 6.003 Å
Pu ×2 at 0.7500 0.0000 0.3487; neighbours 8 Pu at 3.11–4.50 Å, 8 Mg at 3.34–3.39 Å
Mg ×2 at 0.2500 0.5000 0.1490; neighbours 4 Mg at 3.11–3.24 Å, 8 Pu at 3.34–3.39 Å
Volume 50.5 Å³ per formula unit, formation energy 4 kJ/mol

Li4Co3Cr2Fe3O16
Space group Cm (No. 8), 56 atoms in the conventional cell
Cell: a = 9.691 Å, b = 5.630 Å, c = 9.182 Å, β = 90.32 °
Li ×2 at 0.8318 0.5000 0.8955; neighbours 4 O at 1.88–1.94 Å
Li ×2 at 0.4963 0.5000 0.9990; neighbours 4 O at 1.73–1.86 Å
Li ×2 at 0.4992 0.5000 0.4960; neighbours 4 O at 1.73–1.88 Å
Li ×2 at 0.1651 0.5000 0.3914; neighbours 4 O at 1.86–1.97 Å
Cr ×2 at 0.8361 0.5000 0.4843; neighbours 6 O at 1.96–2.00 Å
Cr ×2 at 0.1688 0.5000 0.9896; neighbours 6 O at 1.90–2.02 Å
Fe ×2 at 0.6691 0.5000 0.2134; neighbours 6 O at 1.85–1.91 Å
Fe ×4 at 0.0847 0.7456 0.7140; neighbours 6 O at 1.87–1.91 Å
Co ×4 at 0.9140 0.7455 0.2131; neighbours 6 O at 1.87–1.93 Å
Co ×2 at 0.3304 0.5000 0.7140; neighbours 6 O at 1.87–1.93 Å
O ×4 at 0.9212 0.7548 0.6027; neighbours 1 Li at 1.86 Å, 1 Fe at 1.88 Å, 1 Co at 1.93 Å, 1 Cr at 1.98 Å
O ×2 at 0.9806 0.5000 0.3357; neighbours 1 Li at 1.86 Å, 2 Co at 1.89 Å, 1 Cr at 1.96 Å
O ×2 at 0.8308 0.5000 0.1066; neighbours 1 Fe at 1.85 Å, 2 Co at 1.87 Å, 1 Li at 1.94 Å
O ×2 at 0.5002 0.5000 0.3081; neighbours 1 Li at 1.73 Å, 1 Fe at 1.86 Å, 2 Co at 1.87 Å
O ×2 at 0.5011 0.5000 0.8109; neighbours 1 Li at 1.73 Å, 2 Fe at 1.87 Å, 1 Co at 1.87 Å
O ×4 at 0.7575 0.7209 0.3373; neighbours 1 Li at 1.88 Å, 1 Fe at 1.89 Å, 1 Co at 1.91 Å, 1 Cr at 1.98 Å
O ×2 at 0.3339 0.5000 0.1015; neighbours 1 Li at 1.84 Å, 1 Cr at 1.90 Å, 2 Co at 1.92 Å
O ×2 at 0.6642 0.5000 0.6046; neighbours 1 Li at 1.88 Å, 2 Fe at 1.91 Å, 1 Cr at 2.00 Å
O ×4 at 0.2393 0.7219 0.8374; neighbours 1 Fe at 1.88 Å, 1 Li at 1.88 Å, 1 Co at 1.91 Å, 1 Cr at 2.00 Å
O ×2 at 0.1649 0.5000 0.6057; neighbours 2 Fe at 1.87 Å, 1 Co at 1.88 Å, 1 Li at 1.97 Å
O ×4 at 0.0826 0.7559 0.1017; neighbours 1 Li at 1.86 Å, 1 Fe at 1.91 Å, 1 Co at 1.93 Å, 1 Cr at 1.96 Å
O ×2 at 0.0178 0.5000 0.8378; neighbours 1 Li at 1.88 Å, 2 Fe at 1.91 Å, 1 Cr at 2.02 Å
Volume 250.5 Å³ per formula unit, formation energy -4636 kJ/mol

YbFeC6N6O4
Space group Cmcm (No. 63), 72 atoms in the conventional cell
Cell: a = 7.482 Å, b = 12.840 Å, c = 12.947 Å
Yb ×4 at 0.0000 0.8351 0.7500; neighbours 6 N at 2.30 Å
Fe ×4 at 0.5000 0.0000 0.5000; neighbours 6 C at 1.92 Å
C ×8 at 0.0000 0.6234 0.5840; neighbours 1 N at 1.16 Å, 1 Fe at 1.92 Å
C ×16 at 0.3166 0.9384 0.5840; neighbours 1 N at 1.16 Å, 1 Fe at 1.92 Å
N ×16 at 0.2077 0.9023 0.6369; neighbours 1 C at 1.16 Å, 1 Yb at 2.30 Å
N ×8 at 0.0000 0.6963 0.6371; neighbours 1 C at 1.16 Å, 1 Yb at 2.31 Å
O ×8 at 0.8653 0.1539 0.7500; neighbours 2 O at 1.47 Å
O ×8 at 0.0000 0.1249 0.6724; neighbours 2 O at 1.47 Å
Volume 311.0 Å³ per formula unit, formation energy 375 kJ/mol

* * *

# Crystal structures (±0.05 eV per atom)

### CuTeSeBr
Space group P2_1/c (No. 14), 16 atoms in the conventional cell
Cell: a = 8.089 Å, b = 4.816 Å, c = 12.050 Å, β = 116.72 °
Cu ×4 at 0.1857 0.8653 0.2504; neighbours 1 Se at 2.41 Å, 2 Br at 2.43–2.48 Å, 1 Te at 2.55 Å
Te ×4 at 0.2831 0.4941 0.1412; neighbours 2 Se at 2.54–2.60 Å, 1 Cu at 2.55 Å
Se ×4 at 0.5768 0.7121 0.1526; neighbours 1 Cu at 2.41 Å, 2 Te at 2.54–2.60 Å
Br ×4 at 0.0930 0.6285 0.3919; neighbours 2 Cu at 2.43–2.48 Å
Volume 104.8 Å³ per formula unit, formation energy -1.26 eV per formula unit

### NbV3O8
Space group Cc (No. 9), 48 atoms in the conventional cell
Cell: a = 5.805 Å, b = 10.309 Å, c = 9.054 Å, β = 90.60 °
Nb ×4 at 0.4920 0.8252 0.4964; neighbours 6 O at 1.89–2.13 Å
V ×4 at 0.7623 0.9264 0.2331; neighbours 6 O at 1.73–2.12 Å, 1 V at 2.85 Å
V ×4 at 0.2748 0.9137 0.2010; neighbours 6 O at 1.73–2.07 Å, 2 V at 2.81–2.85 Å
V ×4 at 0.4965 0.6718 0.2072; neighbours 6 O at 1.96–2.07 Å, 1 V at 2.81 Å
O ×4 at 0.7396 0.9131 0.6037; neighbours 1 Nb at 1.95 Å, 2 V at 1.96–2.03 Å
O ×4 at 0.4998 0.9791 0.3396; neighbours 2 V at 1.89–1.92 Å, 1 Nb at 2.13 Å
O ×4 at 0.4950 0.8479 0.0983; neighbours 3 V at 1.73–2.12 Å
O ×4 at 0.0032 0.9974 0.3131; neighbours 3 V at 1.73–2.07 Å
O ×4 at 0.2484 0.9131 0.5990; neighbours 1 Nb at 1.93 Å, 2 V at 1.97–2.02 Å
O ×4 at 0.7166 0.7671 0.3371; neighbours 2 V at 1.91–1.99 Å, 1 Nb at 2.04 Å
O ×4 at 0.2778 0.7662 0.3333; neighbours 2 V at 1.94–1.97 Å, 1 Nb at 2.01 Å
O ×4 at 0.9935 0.8347 0.0988; neighbours 1 Nb at 1.89 Å, 2 V at 2.04 Å
Volume 135.4 Å³ per formula unit, formation energy -30.10 eV per formula unit

### Mg2Dy
Space group P6_3/mmc (No. 194), 12 atoms in the conventional cell
Cell: a = 6.020 Å, c = 9.750 Å
Dy ×4 at 0.3333 0.6667 0.4366; neighbours 12 Mg at 3.49–3.53 Å, 4 Dy at 3.64–3.69 Å
Mg ×6 at 0.1707 0.3414 0.7500; neighbours 6 Mg at 2.94–3.08 Å, 6 Dy at 3.49–3.52 Å
Mg ×2 at 0.0000 0.0000 0.0000; neighbours 6 Mg at 3.02 Å, 6 Dy at 3.53 Å
Volume 76.5 Å³ per formula unit, formation energy -0.29 eV per formula unit
Same arrangement of atoms: YbMn2, WRe2, TaCo2, ZrAl2

### Cu6La4MnS10
Space group P-1 (No. 2), 21 atoms in the conventional cell
Cell: a = 6.572 Å, b = 7.292 Å, c = 8.759 Å, α = 96.55 °, β = 105.57 °, γ = 90.02 °
La ×2 at 0.7228 0.9274 0.8258; neighbours 8 S at 2.88–3.87 Å
La ×2 at 0.0623 0.4100 0.7544; neighbours 7 S at 2.87–3.04 Å
Mn ×1 at 0.5000 0.5000 0.5000; neighbours 6 S at 2.55–2.70 Å
Cu ×2 at 0.5605 0.3374 0.9461; neighbours 4 S at 2.32–2.43 Å
Cu ×2 at 0.7792 0.2025 0.3401; neighbours 4 S at 2.32–2.45 Å
Cu ×2 at 0.6683 0.9038 0.4268; neighbours 4 S at 2.27–2.40 Å
S ×2 at 0.1322 0.3013 0.4267; neighbours 2 Cu at 2.27–2.32 Å, 1 Mn at 2.70 Å, 3 La at 2.87–3.04 Å
S ×2 at 0.5259 0.4142 0.2155; neighbours 3 Cu at 2.40–2.43 Å, 1 Mn at 2.55 Å, 2 La at 2.91–2.93 Å
S ×2 at 0.9164 0.2695 0.0023; neighbours 1 Cu at 2.32 Å, 4 La at 2.88–2.95 Å
S ×2 at 0.3172 0.0901 0.8345; neighbours 3 Cu at 2.32–2.45 Å, 3 La at 2.91–3.07 Å
S ×2 at 0.6855 0.1921 0.5838; neighbours 3 Cu at 2.36–2.40 Å, 1 Mn at 2.64 Å, 3 La at 2.89–3.87 Å
Volume 401.5 Å³ per formula unit, formation energy -30.77 eV per formula unit